# Crystal structures of KNaBi2Ti4O12 (calculated, ±13 kJ/mol)

A) Cm, 248.1 Å³ per formula unit, relative energy 1.6 kJ/mol; a = 9.975 Å, b = 5.453 Å, c = 9.972 Å, β = 113.8 °
   K: 12 O at 2.69–3.01 Å
   Na: 8 O at 2.46–2.79 Å
   Ti: 6 O at 1.73–2.46 Å
   Bi: 8 O at 2.24–2.86 Å
   O: 2 Ti at 1.73–2.46 Å, 0 to 2 Na at 2.46–2.79 Å, 0 to 2 K at 2.69–3.01 Å, 1 to 2 Bi at 2.24–2.86 Å

B) Amm2, 248.6 Å³ per formula unit, relative energy 0.0 kJ/mol; a = 7.693 Å, b = 7.692 Å, c = 8.400 Å
   K: 12 O at 2.67–3.00 Å
   Na: 8 O at 2.45–2.71 Å
   Ti: 6 O at 1.73–2.47 Å
   Bi: 8 O at 2.22–2.85 Å
   O: 2 Ti at 1.73–2.47 Å, 1 to 2 Bi at 2.22–2.85 Å, 0 to 1 Na at 2.45–2.71 Å, 0 to 2 K at 2.67–3.00 Å

---

# Relaxed crystal structure (±0.05 eV per atom)

### Ti4CoBi2
Space group I4/mcm (No. 140), 28 atoms in the conventional cell
Cell: a = 10.467 Å, c = 4.862 Å
Ti ×16 at 0.0819 0.8033 0.5000; neighbours 2 Co at 2.54 Å, 4 Bi at 2.88–3.04 Å, 7 Ti at 2.97–3.28 Å
Co ×4 at 0.0000 0.0000 0.2500; neighbours 2 Co at 2.43 Å, 8 Ti at 2.54 Å
Bi ×8 at 0.1393 0.3607 0.5000; neighbours 8 Ti at 2.88–3.04 Å
Volume 133.2 Å³ per formula unit, formation energy -2.42 eV per formula unit

---

# Crystal structures of Mg14BiTiO16 (±20 kJ/mol)

A) Pmm2, 350.0 Å³ per formula unit, relative energy 93.0 kJ/mol; a = 4.058 Å, b = 8.238 Å, c = 10.468 Å
   Mg: 4 to 6 O at 1.93–2.37 Å
   Ti: 6 O at 1.94–2.11 Å
   Bi: 5 O at 2.43–2.92 Å
   O: 3 to 6 Mg at 1.93–2.37 Å, 0 to 2 Ti at 1.94–2.11 Å, 0 to 2 Bi at 2.43–2.92 Å
B) Pm, 361.3 Å³ per formula unit, relative energy 0.0 kJ/mol; a = 8.398 Å, b = 4.093 Å, c = 10.600 Å, β = 97.4 °
   Mg: 4 to 6 O at 1.93–2.36 Å
   Ti: 6 O at 1.91–2.12 Å
   Bi: 3 O at 2.29–2.85 Å
   O: 2 to 6 Mg at 1.93–2.36 Å, 0 to 2 Ti at 1.91–2.12 Å, 0 to 2 Bi at 2.29–2.85 Å

---

# Crystal structures of CaBiTiO5 (±5 kJ/mol)

1) Pc, 124.8 Å³ per formula unit, energy above the lowest 0.0 kJ/mol
   Ca: 6 O at 2.23–2.54 Å
   Ti: 5 O at 1.77–2.67 Å
   Bi: 6 O at 2.03–2.53 Å
   O: 0 to 2 Ti at 1.77–2.67 Å, 1 to 2 Bi at 2.03–2.53 Å, 1 to 2 Ca at 2.23–2.54 Å
2) P2_1/c, 116.4 Å³ per formula unit, energy above the lowest 14.5 kJ/mol
   Ca: 6 to 7 O at 2.24–2.58 Å
   Ti: 5 O at 1.75–2.11 Å
   Bi: 5 to 6 O at 1.97–2.70 Å
   O: 0 to 2 Ti at 1.75–2.11 Å, 0 to 2 Bi at 1.97–2.70 Å, 0 to 2 Ca at 2.24–2.58 Å